## Relaxed crystal structure (calculated, machine-learned potential, ±0.03 eV per atom)

MgIn2Te4
Space group I-4 (No. 82), 14 atoms in the conventional cell
Cell: a = 6.232 Å, c = 12.352 Å
Mg ×2 at 0.0000 0.0000 0.5000; neighbours 4 Te at 2.79 Å
In ×2 at 0.5000 0.0000 0.7500; neighbours 4 Te at 2.79 Å
In ×2 at 0.5000 0.5000 0.5000; neighbours 4 Te at 2.78 Å
Te ×8 at 0.7259 0.7738 0.3633; neighbours 2 In at 2.78 Å, 1 Mg at 2.79 Å
Volume 239.9 Å³ per formula unit, formation energy -4.22 eV per formula unit
Same arrangement of atoms: ZnAl2S4, HgAl2Te4, MnIn2Te4, Ag2HgI4

---

## Relaxed crystal structures (±3 kJ/mol per atom)

Li5V3P8O29
Space group P1 (No. 1), 90 atoms in the conventional cell
Cell: a = 9.581 Å, b = 9.607 Å, c = 13.981 Å, α = 89.37 °, β = 87.39 °, γ = 60.09 °
Li: neighbours 4 to 5 O at 1.80–2.45 Å
V: neighbours 6 O at 1.75–2.06 Å
P: neighbours 4 O at 1.46–1.62 Å
O: neighbours 1 to 2 P at 1.46–1.62 Å, 0 to 2 Li at 1.80–2.45 Å, 0 to 1 V at 1.75–2.06 Å
Volume 557.1 Å³ per formula unit, formation energy -10737 kJ/mol

---

CuLa3GeSe7
Space group P6_3 (No. 173), 24 atoms in the conventional cell
Cell: a = 10.695 Å, c = 6.090 Å
La ×6; neighbours 8 Se at 2.98–3.26 Å
Cu ×2; neighbours 3 Se at 2.39 Å
Ge ×2; neighbours 4 Se at 2.31–2.36 Å
Se ×2; neighbours 1 Ge at 2.31 Å, 3 La at 3.18 Å
Se ×6; neighbours 1 Cu at 2.39 Å, 4 La at 2.98–3.26 Å
Se ×6; neighbours 1 Ge at 2.36 Å, 3 La at 3.03–3.19 Å
Volume 301.6 Å³ per formula unit, formation energy -1899 kJ/mol

---

Mg2SiO4
Space group P-1 (No. 2), 28 atoms in the conventional cell
Cell: a = 5.018 Å, b = 5.694 Å, c = 9.872 Å, α = 92.09 °, β = 99.21 °, γ = 107.55 °
Mg ×2; neighbours 6 O at 1.98–2.29 Å
Mg ×2; neighbours 6 O at 1.94–2.19 Å
Mg ×1; neighbours 6 O at 2.06–2.22 Å
Mg ×2; neighbours 6 O at 1.95–2.31 Å
Mg ×1; neighbours 6 O at 2.00–2.09 Å
Si ×2; neighbours 6 O at 1.71–1.89 Å
Si ×2; neighbours 4 O at 1.60–1.73 Å
O ×2; neighbours 1 Si at 1.64 Å, 3 Mg at 1.94–2.20 Å
O ×2; neighbours 1 Si at 1.74 Å, 4 Mg at 2.00–2.29 Å
O ×2; neighbours 2 Si at 1.73–1.79 Å, 2 Mg at 2.05–2.24 Å
O ×2; neighbours 1 Si at 1.60 Å, 2 Mg at 1.95–1.99 Å
O ×2; neighbours 1 Si at 1.71 Å, 3 Mg at 1.94–2.01 Å
O ×2; neighbours 2 Si at 1.86–1.88 Å, 3 Mg at 2.09–2.13 Å
O ×2; neighbours 1 Si at 1.89 Å, 5 Mg at 2.00–2.31 Å
O ×2; neighbours 1 Si at 1.61 Å, 2 Mg at 1.98–2.08 Å
Volume 66.1 Å³ per formula unit, formation energy -2098 kJ/mol